Relaxed crystal structure (computed, ±0.7 kcal/mol per atom)

La3Sc2Ga3O12
Space group Ia-3d (No. 230), 160 atoms in the conventional cell
Cell: a = 12.815 Å
La ×24 at 0.1250 0.0000 0.2500; neighbours 8 O at 2.46–2.57 Å
Sc ×16 at 0.0000 0.0000 0.0000; neighbours 6 O at 2.11 Å
Ga ×24 at 0.3750 0.0000 0.2500; neighbours 4 O at 1.86 Å
O ×96 at 0.0977 0.1965 0.2818; neighbours 1 Ga at 1.86 Å, 1 Sc at 2.11 Å, 2 La at 2.46–2.57 Å
Volume 263.0 Å³ per formula unit, formation energy -1547 kcal/mol

Relaxed crystal structures (±0.03 eV/atom)

### LaGaSe2O
Space group Pca2_1 (No. 29), 20 atoms in the conventional cell
Cell: a = 5.922 Å, b = 12.226 Å, c = 5.915 Å
La ×4 at 0.4972 0.0968 0.7529; neighbours 4 O at 2.39–2.41 Å, 6 Se at 3.30–3.88 Å
Ga ×4 at 0.0776 0.3982 0.6591; neighbours 4 Se at 2.31–2.44 Å
Se ×4 at 0.9931 0.2199 0.7550; neighbours 1 Ga at 2.31 Å, 5 La at 3.30–3.87 Å
Se ×4 at 0.0227 0.4141 0.2521; neighbours 3 Ga at 2.43 Å, 1 La at 3.88 Å
O ×4 at 0.2506 0.9986 0.0003; neighbours 4 La at 2.39–2.41 Å
Volume 107.1 Å³ per formula unit, formation energy -2.088 eV/atom

---

### La3Ga5SnO14
Space group P321 (No. 150), 23 atoms in the conventional cell
Cell: a = 8.246 Å, c = 5.142 Å
La ×3 at 0.5733 0.5733 0.0000; neighbours 8 O at 2.42–2.89 Å
Ga ×2 at 0.6667 0.3333 0.5320; neighbours 4 O at 1.80–1.84 Å
Ga ×3 at 0.2439 0.2439 0.5000; neighbours 4 O at 1.84–1.86 Å
Sn ×1 at 0.0000 0.0000 0.0000; neighbours 6 O at 2.05 Å
O ×6 at 0.0816 0.2256 0.7582; neighbours 1 Ga at 1.84 Å, 1 Sn at 2.05 Å, 1 La at 2.42 Å
O ×6 at 0.3100 0.4575 0.3033; neighbours 2 Ga at 1.84–1.86 Å, 2 La at 2.45–2.89 Å
O ×2 at 0.3333 0.6667 0.8186; neighbours 1 Ga at 1.80 Å, 3 La at 2.63 Å
Volume 302.8 Å³ per formula unit, formation energy -2.784 eV/atom
Same arrangement of atoms: Ca3ZnGe5O14

---

### Sr2LaGaO5
Space group Fmmm (No. 69), 72 atoms in the conventional cell
Cell: a = 9.549 Å, b = 9.668 Å, c = 11.287 Å
Sr ×8 at 0.7500 0.2500 0.7500; neighbours 10 O at 2.82–2.89 Å
Sr ×8 at 0.1728 0.5000 0.5000; neighbours 8 O at 2.39–2.74 Å
La ×8 at 0.5000 0.1781 0.0000; neighbours 8 O at 2.36–2.73 Å
Ga ×8 at 0.5000 0.5000 0.7514; neighbours 4 O at 1.83 Å
O ×16 at 0.6426 0.0000 0.8570; neighbours 1 Ga at 1.83 Å, 3 Sr at 2.39–2.89 Å, 2 La at 2.73 Å
O ×16 at 0.0000 0.1477 0.8535; neighbours 1 Ga at 1.84 Å, 1 La at 2.36 Å, 4 Sr at 2.74–2.84 Å
O ×8 at 0.7500 0.2500 0.0000; neighbours 2 La at 2.49 Å, 4 Sr at 2.53–2.82 Å
Volume 130.2 Å³ per formula unit, formation energy -3.086 eV/atom

---

### SrLa7Ga7TiO24
Space group R32 (No. 155), 240 atoms in the conventional cell
Cell: a = 5.506 Å, c = 106.343 Å
Sr ×6 at 0.3333 0.6667 0.4785; neighbours 12 O at 2.53–2.98 Å
La ×6 at 0.0000 0.0000 0.5626; neighbours 12 O at 2.43–3.07 Å
La ×3 at 0.0000 0.0000 0.5000; neighbours 12 O at 2.48–3.03 Å
La ×6 at 0.3333 0.6667 0.6043; neighbours 12 O at 2.42–3.08 Å
La ×6 at 0.3333 0.6667 0.5424; neighbours 12 O at 2.43–3.08 Å
La ×6 at 0.6667 0.3333 0.6458; neighbours 12 O at 2.42–3.08 Å
La ×6 at 0.6667 0.3333 0.5834; neighbours 12 O at 2.42–3.08 Å
La ×6 at 0.0000 0.0000 0.6250; neighbours 12 O at 2.42–3.09 Å
La ×3 at 0.6667 0.3333 0.3333; neighbours 12 O at 2.42–3.09 Å
Ti ×6 at 0.3333 0.6667 0.5109; neighbours 6 O at 1.91–1.99 Å
Ga ×6 at 0.0000 0.0000 0.4684; neighbours 6 O at 1.95–1.99 Å
Ga ×6 at 0.6667 0.3333 0.5521; neighbours 6 O at 1.96 Å
Ga ×6 at 0.3333 0.6667 0.6354; neighbours 6 O at 1.96 Å
Ga ×6 at 0.3333 0.6667 0.5731; neighbours 6 O at 1.96 Å
Ga ×6 at 0.6667 0.3333 0.6146; neighbours 6 O at 1.97 Å
Ga ×6 at 0.0000 0.0000 0.5939; neighbours 6 O at 1.96 Å
Ga ×6 at 0.0000 0.0000 0.3437; neighbours 6 O at 1.96 Å
O ×9 at 0.4495 0.4495 0.5000; neighbours 2 Ti at 1.99 Å, 2 La at 2.48–3.03 Å, 2 Sr at 2.80 Å
O ×18 at 0.3338 0.1259 0.4793; neighbours 1 Ti at 1.91 Å, 1 Ga at 1.99 Å, 2 Sr at 2.53–2.98 Å, 2 La at 2.72–2.81 Å
O ×18 at 0.7764 0.1055 0.5420; neighbours 2 Ga at 1.95 Å, 3 La at 2.43–3.08 Å, 1 Sr at 2.73 Å
O ×18 at 0.1063 0.7736 0.5835; neighbours 2 Ga at 1.96 Å, 4 La at 2.42–3.08 Å
O ×18 at 0.0006 0.4423 0.5626; neighbours 2 Ga at 1.97 Å, 4 La at 2.43–3.07 Å
O ×18 at 0.4392 0.4398 0.6250; neighbours 2 Ga at 1.96 Å, 4 La at 2.42–3.09 Å
O ×18 at 0.3331 0.1069 0.6042; neighbours 2 Ga at 1.96 Å, 4 La at 2.42–3.08 Å
O ×9 at 0.1060 0.7726 0.3333; neighbours 2 Ga at 1.96 Å, 4 La at 2.42–3.09 Å
O ×18 at 0.6662 0.7732 0.6458; neighbours 2 Ga at 1.96 Å, 4 La at 2.42–3.08 Å
Volume 465.4 Å³ per formula unit, formation energy -3.137 eV/atom

---

### La8Ga2Ti2O19
Space group Pm (No. 6), 31 atoms in the conventional cell
Cell: a = 11.087 Å, b = 3.918 Å, c = 11.266 Å, β = 90.17 °
La ×1 at 0.6203 0.0000 0.5860; neighbours 7 O at 2.36–2.65 Å
La ×1 at 0.1301 0.0000 0.9356; neighbours 8 O at 2.42–3.11 Å
La ×1 at 0.3653 0.5000 0.4395; neighbours 8 O at 2.39–3.37 Å
La ×1 at 0.8588 0.5000 0.0587; neighbours 8 O at 2.40–3.36 Å
La ×1 at 0.9012 0.5000 0.7169; neighbours 7 O at 2.35–2.68 Å
La ×1 at 0.4059 0.5000 0.7915; neighbours 7 O at 2.37–2.62 Å
La ×1 at 0.0997 0.0000 0.2843; neighbours 7 O at 2.38–2.58 Å
La ×1 at 0.5822 0.0000 0.2022; neighbours 6 O at 2.36–2.53 Å
Ti ×1 at 0.1966 0.0000 0.6297; neighbours 5 O at 1.77–2.02 Å
Ti ×1 at 0.3041 0.5000 0.1239; neighbours 5 O at 1.80–2.01 Å
Ga ×1 at 0.6953 0.0000 0.8717; neighbours 5 O at 1.86–2.04 Å
Ga ×1 at 0.8180 0.5000 0.3759; neighbours 3 O at 1.76–1.79 Å
O ×1 at 0.7621 0.5000 0.5221; neighbours 1 Ga at 1.76 Å, 3 La at 2.61–2.68 Å
O ×1 at 0.2664 0.5000 0.9649; neighbours 1 Ti at 1.84 Å, 3 La at 2.49 Å
O ×1 at 0.2337 0.0000 0.4647; neighbours 1 Ti at 1.90 Å, 3 La at 2.46–2.51 Å
O ×1 at 0.7174 0.0000 0.0401; neighbours 1 Ga at 1.91 Å, 3 La at 2.37–2.52 Å
O ×1 at 0.5024 0.5000 0.6037; neighbours 4 La at 2.36–2.39 Å
O ×1 at 0.0075 0.5000 0.8990; neighbours 4 La at 2.36–2.44 Å
O ×1 at 0.5022 0.0000 0.3962; neighbours 4 La at 2.36–2.53 Å
O ×1 at 0.9881 0.0000 0.1033; neighbours 4 La at 2.38–2.48 Å
O ×1 at 0.7840 0.0000 0.7227; neighbours 1 Ga at 1.95 Å, 3 La at 2.35–2.38 Å
O ×1 at 0.2804 0.0000 0.7739; neighbours 1 Ti at 1.87 Å, 3 La at 2.41–2.47 Å
O ×1 at 0.2223 0.5000 0.2691; neighbours 1 Ti at 1.87 Å, 3 La at 2.39–2.49 Å
O ×1 at 0.7173 0.5000 0.2511; neighbours 1 Ga at 1.79 Å, 3 La at 2.53–2.68 Å
O ×1 at 0.5409 0.0000 0.8076; neighbours 1 Ga at 1.86 Å, 3 La at 2.47–2.65 Å
O ×1 at 0.0429 0.0000 0.6731; neighbours 1 Ti at 1.77 Å, 3 La at 2.56–3.11 Å
O ×1 at 0.4629 0.5000 0.1569; neighbours 1 Ti at 1.80 Å, 3 La at 2.42–3.37 Å
O ×1 at 0.9714 0.5000 0.3361; neighbours 1 Ga at 1.76 Å, 3 La at 2.49–3.36 Å
O ×1 at 0.7462 0.5000 0.8760; neighbours 2 Ga at 2.04 Å, 2 La at 2.40–2.49 Å
O ×1 at 0.2414 0.5000 0.6241; neighbours 2 Ti at 2.02 Å, 2 La at 2.50–2.62 Å
O ×1 at 0.2642 0.0000 0.1227; neighbours 2 Ti at 2.01 Å, 2 La at 2.58 Å
Volume 489.3 Å³ per formula unit, formation energy -3.443 eV/atom

---

### La5GaTi4O17
Space group Pnnm (No. 58), 54 atoms in the conventional cell
Cell: a = 5.499 Å, b = 30.798 Å, c = 3.918 Å
La ×4 at 0.0908 0.7902 0.5000; neighbours 10 O at 2.42–3.39 Å
La ×2 at 0.0000 0.0000 0.5000; neighbours 12 O at 2.53–2.98 Å
La ×4 at 0.5090 0.9120 0.5000; neighbours 12 O at 2.44–3.01 Å
Ti ×4 at 0.5515 0.8212 0.0000; neighbours 6 O at 1.78–2.23 Å
Ti ×4 at 0.0125 0.9071 0.0000; neighbours 6 O at 1.80–2.12 Å
Ga ×2 at 0.5000 0.0000 0.0000; neighbours 6 O at 1.95–1.98 Å
O ×4 at 0.8182 0.7883 0.0000; neighbours 1 Ti at 1.78 Å, 3 La at 2.47–2.72 Å
O ×4 at 0.2091 0.0364 0.0000; neighbours 1 Ga at 1.95 Å, 1 Ti at 2.12 Å, 4 La at 2.53–2.96 Å
O ×4 at 0.0008 0.9151 0.5000; neighbours 2 Ti at 1.98 Å, 3 La at 2.62–2.80 Å
O ×4 at 0.5149 0.8292 0.5000; neighbours 2 Ti at 1.98 Å, 3 La at 2.55–3.39 Å
O ×4 at 0.7011 0.8795 0.0000; neighbours 2 Ti at 1.91–1.97 Å, 2 La at 2.44 Å
O ×4 at 0.2876 0.9479 0.0000; neighbours 1 Ti at 1.97 Å, 1 Ga at 1.98 Å, 4 La at 2.56–2.98 Å
O ×4 at 0.3342 0.7749 0.0000; neighbours 1 Ti at 1.86 Å, 3 La at 2.42–2.45 Å
O ×4 at 0.2108 0.8605 0.0000; neighbours 2 Ti at 1.80–2.23 Å, 4 La at 2.99 Å
O ×2 at 0.5000 0.0000 0.5000; neighbours 2 Ga at 1.96 Å, 4 La at 2.71–2.75 Å
Volume 331.8 Å³ per formula unit, formation energy -3.529 eV/atom

---

### La12Ga23WO56
Space group P1 (No. 1), 92 atoms in the conventional cell
Cell: a = 9.660 Å, b = 9.694 Å, c = 13.043 Å, α = 98.45 °, β = 98.72 °, γ = 94.72 °
La: neighbours 8 O at 2.32–3.17 Å
Ga: neighbours 4 to 6 O at 1.79–2.34 Å
W: neighbours 6 O at 1.90–1.93 Å
O: neighbours 1 to 3 Ga at 1.79–2.34 Å, 1 to 3 La at 2.32–3.17 Å, 0 to 1 W at 1.90–1.93 Å
Volume 1187.4 Å³ per formula unit, formation energy -2.774 eV/atom

---

### La3Ga5ZrO14
Space group P321 (No. 150), 23 atoms in the conventional cell
Cell: a = 8.267 Å, c = 5.149 Å
La ×3 at 0.5735 0.0000 0.5000; neighbours 8 O at 2.41–2.90 Å
Zr ×1 at 0.0000 0.0000 0.5000; neighbours 6 O at 2.09 Å
Ga ×2 at 0.3333 0.6667 0.0323; neighbours 4 O at 1.80–1.85 Å
Ga ×3 at 0.2467 0.0000 0.0000; neighbours 4 O at 1.84 Å
O ×6 at 0.1470 0.2290 0.7449; neighbours 1 Ga at 1.84 Å, 1 Zr at 2.09 Å, 1 La at 2.41 Å
O ×2 at 0.3333 0.6667 0.6822; neighbours 1 Ga at 1.80 Å, 3 La at 2.64 Å
O ×6 at 0.4584 0.1472 0.8020; neighbours 2 Ga at 1.85 Å, 2 La at 2.44–2.90 Å
Volume 304.8 Å³ per formula unit, formation energy -3.002 eV/atom
Same arrangement of atoms: La3Ga5HfO14